# Crystal structure (calculated, from a machine-learned potential, ±0.05 eV/atom)

### CrZn3
Space group Pm-3m (No. 221), 4 atoms in the conventional cell
Cell: a = 3.842 Å
Zn ×3 at 0.5000 0.0000 0.0000; neighbours 4 Cr at 2.72 Å, 8 Zn at 2.72 Å
Cr ×1 at 0.5000 0.5000 0.5000; neighbours 12 Zn at 2.72 Å
Volume 56.7 Å³ per formula unit, formation energy 0.055 eV/atom
Same arrangement of atoms: Tb3Ho, CoAu3, Tl3Ge, Mn3Rh